## Relaxed crystal structures (computed, ±1.2 kcal/mol per atom)

Ni17As6O32
Space group P2_1/c (No. 14), 110 atoms in the conventional cell
Cell: a = 9.760 Å, b = 11.839 Å, c = 10.290 Å, β = 110.48 °
Ni ×4 at 0.0007 0.6221 0.7580; neighbours 6 O at 2.04–2.15 Å
Ni ×4 at 0.7424 0.5000 0.7519; neighbours 6 O at 2.01–2.12 Å
Ni ×4 at 0.7426 0.6220 0.9956; neighbours 6 O at 2.01–2.13 Å
Ni ×4 at 0.2637 0.4983 0.7528; neighbours 6 O at 2.01–2.14 Å
Ni ×4 at 0.9998 0.2437 0.4990; neighbours 6 O at 2.05–2.14 Å
Ni ×2 at 0.0000 0.5000 0.5000; neighbours 6 O at 2.08 Å
Ni ×4 at 0.7365 0.2510 0.2432; neighbours 6 O at 2.01–2.13 Å
Ni ×4 at 0.7360 0.3747 0.4946; neighbours 6 O at 2.01–2.11 Å
Ni ×4 at 0.2674 0.2497 0.2553; neighbours 6 O at 1.98–2.14 Å
As ×4 at 0.9996 0.6251 0.2495; neighbours 6 O at 1.80–1.87 Å
As ×4 at 0.4227 0.6248 0.0573; neighbours 4 O at 1.67–1.72 Å
As ×4 at 0.4243 0.3752 0.5566; neighbours 4 O at 1.67–1.73 Å
O ×4 at 0.6114 0.6248 0.1196; neighbours 1 As at 1.72 Å, 3 Ni at 2.04–2.10 Å
O ×4 at 0.1195 0.4826 0.8534; neighbours 1 As at 1.80 Å, 3 Ni at 2.03–2.07 Å
O ×4 at 0.1199 0.6311 0.1513; neighbours 1 As at 1.80 Å, 3 Ni at 2.02–2.07 Å
O ×4 at 0.8598 0.6330 0.8647; neighbours 5 Ni at 1.98–2.05 Å
O ×4 at 0.6278 0.6231 0.6166; neighbours 1 As at 1.67 Å, 2 Ni at 2.03–2.06 Å
O ×4 at 0.6134 0.3755 0.6205; neighbours 1 As at 1.73 Å, 3 Ni at 2.05–2.10 Å
O ×4 at 0.6293 0.4925 0.8816; neighbours 1 As at 1.67 Å, 2 Ni at 2.01 Å
O ×4 at 0.3715 0.4925 0.6181; neighbours 1 As at 1.68 Å, 2 Ni at 2.01 Å
O ×4 at 0.1143 0.2358 0.3600; neighbours 1 As at 1.83 Å, 4 Ni at 2.10–2.15 Å
O ×4 at 0.1150 0.5154 0.3627; neighbours 1 As at 1.84 Å, 4 Ni at 2.10–2.12 Å
O ×4 at 0.1126 0.3731 0.6372; neighbours 1 As at 1.86 Å, 4 Ni at 2.09–2.14 Å
O ×4 at 0.8693 0.3756 0.3726; neighbours 6 Ni at 2.08–2.15 Å
O ×4 at 0.6292 0.3760 0.1162; neighbours 1 As at 1.68 Å, 2 Ni at 2.01–2.03 Å
O ×4 at 0.6291 0.2423 0.3811; neighbours 1 As at 1.68 Å, 2 Ni at 2.01–2.04 Å
O ×4 at 0.3718 0.2425 0.1163; neighbours 1 As at 1.67 Å, 2 Ni at 2.03–2.06 Å
O ×4 at 0.8854 0.2365 0.1339; neighbours 1 As at 1.87 Å, 4 Ni at 2.08–2.13 Å
Volume 556.9 Å³ per formula unit, formation energy −1787 kcal/mol

---

Ni3VAsO8
Space group C2/m (No. 12), 52 atoms in the conventional cell
Cell: a = 11.274 Å, b = 5.899 Å, c = 8.164 Å, β = 90.02 °
V ×4 at 0.8771 0.5000 0.1178; neighbours 4 O at 1.70–1.80 Å
Ni ×8 at 0.8681 0.2495 0.7463; neighbours 6 O at 1.99–2.12 Å
Ni ×2 at 0.5000 0.0000 0.5000; neighbours 6 O at 2.01–2.07 Å
Ni ×2 at 0.5000 0.5000 0.0000; neighbours 6 O at 2.05 Å
As ×4 at 0.6251 0.5000 0.6178; neighbours 4 O at 1.68–1.74 Å
O ×4 at 0.9970 0.5000 0.7460; neighbours 1 V at 1.80 Å, 3 Ni at 2.01–2.07 Å
O ×4 at 0.9966 0.0000 0.2507; neighbours 1 As at 1.74 Å, 3 Ni at 2.05–2.12 Å
O ×4 at 0.7470 0.5000 0.7361; neighbours 1 As at 1.68 Å, 2 Ni at 2.01 Å
O ×4 at 0.7490 0.5000 0.2306; neighbours 1 V at 1.71 Å, 2 Ni at 1.99 Å
O ×8 at 0.8790 0.2361 0.4973; neighbours 1 As at 1.68 Å, 2 Ni at 2.04–2.07 Å
O ×8 at 0.6185 0.2351 0.0027; neighbours 1 V at 1.70 Å, 2 Ni at 2.06 Å
Volume 135.7 Å³ per formula unit, formation energy −505 kcal/mol

---

ZnNiAs2O7
Space group P2_1/c (No. 14), 44 atoms in the conventional cell
Cell: a = 7.146 Å, b = 8.481 Å, c = 9.480 Å, β = 114.15 °
Zn ×4 at 0.7344 0.0658 0.1136; neighbours 6 O at 2.03–2.16 Å
Ni ×4 at 0.1936 0.9358 0.3240; neighbours 5 O at 1.96–2.04 Å
As ×4 at 0.5492 0.7627 0.2341; neighbours 4 O at 1.64–1.73 Å
As ×4 at 0.9756 0.7252 0.0366; neighbours 4 O at 1.67–1.72 Å
O ×4 at 0.1318 0.7389 0.9456; neighbours 1 As at 1.67 Å, 1 Ni at 2.03 Å, 1 Zn at 2.10 Å
O ×4 at 0.6082 0.5904 0.1850; neighbours 1 As at 1.64 Å, 1 Ni at 1.96 Å
O ×4 at 0.5207 0.9048 0.1053; neighbours 1 As at 1.67 Å, 2 Zn at 2.03–2.14 Å
O ×4 at 0.7376 0.8327 0.4046; neighbours 2 As at 1.72 Å
O ×4 at 0.0206 0.9261 0.6584; neighbours 1 As at 1.67 Å, 1 Ni at 1.99 Å, 1 Zn at 2.16 Å
O ×4 at 0.3488 0.7452 0.7823; neighbours 1 As at 1.67 Å, 1 Ni at 2.03 Å, 1 Zn at 2.09 Å
O ×4 at 0.9558 0.6021 0.6147; neighbours 1 As at 1.67 Å, 1 Ni at 2.04 Å, 1 Zn at 2.13 Å
Volume 131.1 Å³ per formula unit, formation energy −390 kcal/mol

---

Ni2Pd4As3
Space group Amm2 (No. 38), 18 atoms in the conventional cell
Cell: a = 3.677 Å, b = 10.716 Å, c = 6.435 Å
Ni ×4 at 0.0000 0.6265 0.6298; neighbours 4 As at 2.35–2.40 Å, 1 Ni at 2.71 Å, 7 Pd at 2.79–2.95 Å
As ×2 at 0.5000 0.5000 0.5157; neighbours 4 Ni at 2.40 Å, 5 Pd at 2.50–2.62 Å
As ×4 at 0.0000 0.6714 0.9900; neighbours 2 Ni at 2.35–2.37 Å, 7 Pd at 2.47–2.72 Å
Pd ×2 at 0.0000 0.5000 0.2472; neighbours 4 As at 2.47–2.52 Å, 2 Ni at 2.81 Å, 6 Pd at 2.87–2.89 Å
Pd ×4 at 0.5000 0.7942 0.7969; neighbours 5 As at 2.58–2.72 Å, 4 Ni at 2.79–2.95 Å, 6 Pd at 2.89–3.36 Å
Pd ×2 at 0.5000 0.5000 0.9039; neighbours 5 As at 2.50–2.66 Å, 6 Pd at 2.87–3.36 Å, 4 Ni at 2.89 Å
Volume 126.8 Å³ per formula unit, formation energy −83 kcal/mol

---

NiPdAs
Space group P-62m (No. 189), 9 atoms in the conventional cell
Cell: a = 6.185 Å, c = 3.685 Å
Ni ×3 at 0.0000 0.7494 0.0000; neighbours 4 As at 2.36–2.41 Å, 2 Ni at 2.68 Å, 6 Pd at 2.79–2.88 Å
As ×2 at 0.3333 0.6667 0.0000; neighbours 3 Ni at 2.36 Å, 6 Pd at 2.62 Å
As ×1 at 0.0000 0.0000 0.5000; neighbours 6 Ni at 2.41 Å, 3 Pd at 2.54 Å
Pd ×3 at 0.0000 0.4104 0.5000; neighbours 5 As at 2.54–2.62 Å, 6 Ni at 2.79–2.88 Å, 4 Pd at 3.24 Å
Volume 40.7 Å³ per formula unit, formation energy −28 kcal/mol

---

Pr2Ni12As7
Space group P-6 (No. 174), 21 atoms in the conventional cell
Cell: a = 9.376 Å, c = 3.843 Å
Pr ×1 at 0.3333 0.6667 0.0000; neighbours 9 As at 3.02–3.90 Å, 12 Ni at 3.15–3.28 Å, 2 Pr at 3.84 Å
Pr ×1 at 0.6667 0.3333 0.5000; neighbours 9 As at 3.00–3.83 Å, 12 Ni at 3.08–3.72 Å, 2 Pr at 3.84 Å
Ni ×3 at 0.3761 0.4249 0.5000; neighbours 4 As at 2.38–2.44 Å, 5 Ni at 2.66–2.76 Å, 3 Pr at 3.15–3.24 Å
Ni ×3 at 0.4360 0.0561 0.0000; neighbours 4 As at 2.36–2.39 Å, 5 Ni at 2.54–3.04 Å, 3 Pr at 3.08–3.28 Å
Ni ×3 at 0.2085 0.0974 0.5000; neighbours 5 As at 2.42–2.63 Å, 9 Ni at 2.66–3.04 Å, 1 Pr at 3.72 Å
Ni ×3 at 0.1487 0.2774 0.0000; neighbours 4 As at 2.25–2.39 Å, 7 Ni at 2.54–2.80 Å, 1 Pr at 3.16 Å
As ×1 at 0.0000 0.0000 0.0000; neighbours 9 Ni at 2.25–2.56 Å
As ×3 at 0.1048 0.4021 0.5000; neighbours 7 Ni at 2.39–2.44 Å, 3 Pr at 3.02–3.83 Å
As ×3 at 0.4012 0.2887 0.0000; neighbours 7 Ni at 2.32–2.63 Å, 3 Pr at 3.00–3.90 Å
Volume 292.6 Å³ per formula unit, formation energy −310 kcal/mol